# Relaxed crystal structure (computed, ±0.03 eV/atom)

Er2Nb2O7
Space group I4_1md (No. 109), 44 atoms in the conventional cell
Cell: a = 7.154 Å, c = 10.301 Å
Er ×8 at 0.2451 0.5000 0.1358; neighbours 8 O at 2.20–2.48 Å
Nb ×8 at 0.2824 0.0000 0.1110; neighbours 6 O at 1.98–2.16 Å
O ×4 at 0.0000 0.0000 0.4815; neighbours 2 Nb at 1.99 Å, 2 Er at 2.42 Å
O ×4 at 0.5000 0.5000 0.2569; neighbours 4 Er at 2.20 Å
O ×16 at 0.2137 0.2789 0.4956; neighbours 2 Nb at 1.98–2.11 Å, 2 Er at 2.35–2.48 Å
O ×4 at 0.0000 0.5000 0.2854; neighbours 2 Nb at 2.16 Å, 2 Er at 2.33 Å
Volume 131.8 Å³ per formula unit, formation energy -3.323 eV/atom